Relaxed crystal structures (calculated, machine-learned potential, ±0.05 eV per atom)

### SeBr
Space group P2_1/c (No. 14), 16 atoms in the conventional cell
Cell: a = 7.295 Å, b = 14.075 Å, c = 4.885 Å, β = 96.29 °
Se ×4; neighbours 1 Se at 2.25 Å, 1 Br at 2.37 Å
Se ×4; neighbours 1 Se at 2.25 Å, 1 Br at 2.38 Å
Br ×4; neighbours 1 Se at 2.37 Å
Br ×4; neighbours 1 Se at 2.38 Å
Volume 62.3 Å³ per formula unit, formation energy −0.16 eV per formula unit

---

### CaTi4S8
Space group C2/m (No. 12), 26 atoms in the conventional cell
Cell: a = 11.808 Å, b = 6.823 Å, c = 8.919 Å, β = 130.60 °
Ca ×2; neighbours 6 S at 2.78 Å
Ti ×4; neighbours 6 S at 2.41–2.45 Å
Ti ×4; neighbours 6 S at 2.40–2.48 Å
S ×8; neighbours 3 Ti at 2.43–2.47 Å, 1 Ca at 2.79 Å
S ×4; neighbours 3 Ti at 2.45–2.48 Å, 1 Ca at 2.78 Å
S ×4; neighbours 3 Ti at 2.40 Å
Volume 272.8 Å³ per formula unit, formation energy −21.17 eV per formula unit

---

### AgTa3O8
Space group Ibam (No. 72), 48 atoms in the conventional cell
Cell: a = 7.248 Å, b = 10.526 Å, c = 6.900 Å
Ta ×8; neighbours 7 O at 1.92–2.25 Å
Ta ×4; neighbours 8 O at 2.05–2.08 Å
Ag ×4; neighbours 8 O at 2.53–2.75 Å
O ×16; neighbours 3 Ta at 1.99–2.25 Å, 1 Ag at 2.75 Å
O ×8; neighbours 3 Ta at 1.96–2.05 Å
O ×8; neighbours 2 Ta at 1.92–2.04 Å, 2 Ag at 2.53 Å
Volume 131.6 Å³ per formula unit, formation energy −32.85 eV per formula unit

---

### Ca2VN3
Space group C2/c (No. 15), 48 atoms in the conventional cell
Cell: a = 5.581 Å, b = 10.366 Å, c = 11.569 Å, β = 92.48 °
Ca ×8; neighbours 7 N at 2.42–3.13 Å
Ca ×8; neighbours 7 N at 2.45–3.19 Å
V ×8; neighbours 4 N at 1.74–1.88 Å
N ×4; neighbours 2 V at 1.88 Å, 4 Ca at 2.57–2.72 Å
N ×4; neighbours 2 V at 1.85 Å, 4 Ca at 2.57–2.76 Å
N ×8; neighbours 1 V at 1.77 Å, 5 Ca at 2.42–3.19 Å
N ×8; neighbours 1 V at 1.74 Å, 5 Ca at 2.45–3.13 Å
Volume 83.6 Å³ per formula unit, formation energy −7.21 eV per formula unit

---

### Li4FeTe3O12
Space group P2 (No. 3), 20 atoms in the conventional cell
Cell: a = 4.918 Å, b = 8.495 Å, c = 5.130 Å, β = 91.39 °
Li ×1; neighbours 6 O at 2.01–2.24 Å
Li ×1; neighbours 4 O at 1.86–2.29 Å
Li ×1; neighbours 6 O at 2.00–2.25 Å
Li ×1; neighbours 4 O at 1.89–2.18 Å
Fe ×1; neighbours 6 O at 1.99–2.08 Å
Te ×1; neighbours 6 O at 2.01–2.06 Å
Te ×1; neighbours 6 O at 1.87–1.99 Å
Te ×1; neighbours 6 O at 1.88–1.97 Å
O ×2; neighbours 1 Te at 1.87 Å, 1 Fe at 2.00 Å, 2 Li at 2.18–2.25 Å
O ×2; neighbours 2 Te at 1.99–2.01 Å, 1 Li at 2.01 Å
O ×2; neighbours 2 Li at 1.86–2.24 Å, 1 Te at 1.88 Å, 1 Fe at 2.08 Å
O ×2; neighbours 2 Te at 1.94–2.06 Å, 1 Li at 2.00 Å
O ×2; neighbours 2 Li at 1.89–2.25 Å, 1 Te at 1.91 Å, 1 Fe at 1.99 Å
O ×2; neighbours 2 Te at 1.97–2.05 Å, 2 Li at 2.14–2.29 Å
Volume 214.3 Å³ per formula unit, formation energy −31.71 eV per formula unit

---

### LiMg6Fe
Space group P4/mmm (No. 123), 8 atoms in the conventional cell
Cell: a = 6.110 Å, c = 4.288 Å
Li ×1; neighbours 12 Mg at 3.06–3.11 Å
Mg ×2; neighbours 8 Mg at 3.04 Å, 2 Fe at 3.06 Å, 2 Li at 3.06 Å
Mg ×4; neighbours 8 Mg at 2.92–3.19 Å, 2 Fe at 2.98 Å, 2 Li at 3.11 Å
Fe ×1; neighbours 12 Mg at 2.98–3.06 Å
Volume 160.1 Å³ per formula unit, formation energy 0.90 eV per formula unit
Same arrangement of atoms: NaMg6Ti, LiMg6Nb, NaMg6W, CaMg6Nb

---

### CaHAsO5
Space group Pbcn (No. 60), 64 atoms in the conventional cell
Cell: a = 6.684 Å, b = 7.982 Å, c = 15.457 Å
Ca ×8; neighbours 7 O at 2.29–2.72 Å
As ×8; neighbours 4 O at 1.66–1.72 Å
H ×8; neighbours 1 O at 0.99 Å
O ×8; neighbours 1 As at 1.69 Å, 3 Ca at 2.37–2.72 Å
O ×8; neighbours 1 As at 1.67 Å, 2 Ca at 2.29–2.39 Å
O ×8; neighbours 1 As at 1.66 Å, 1 Ca at 2.32 Å
O ×8; neighbours 1 H at 0.99 Å, 1 As at 1.72 Å
O ×8; neighbours 1 Ca at 2.65 Å
Volume 103.1 Å³ per formula unit, formation energy −12.24 eV per formula unit

---

### CoCu2TeO6
Space group I2_12_12_1 (No. 24), 80 atoms in the conventional cell
Cell: a = 9.474 Å, b = 9.552 Å, c = 9.556 Å
Co ×4; neighbours 6 O at 2.01–2.24 Å
Co ×4; neighbours 6 O at 2.04–2.25 Å
Cu ×4; neighbours 6 O at 1.96–2.39 Å
Cu ×4; neighbours 6 O at 1.92–2.34 Å
Cu ×4; neighbours 6 O at 1.95–2.32 Å
Cu ×4; neighbours 6 O at 1.91–2.38 Å
Te ×8; neighbours 6 O at 1.91–1.95 Å
O ×8; neighbours 1 Te at 1.91 Å, 2 Cu at 1.92–2.38 Å, 1 Co at 2.05 Å
O ×8; neighbours 1 Te at 1.93 Å, 3 Cu at 1.95–2.34 Å
O ×8; neighbours 1 Te at 1.91 Å, 2 Cu at 1.91–2.32 Å, 1 Co at 2.04 Å
O ×8; neighbours 1 Te at 1.91 Å, 1 Co at 2.01 Å, 2 Cu at 2.04–2.39 Å
O ×8; neighbours 1 Te at 1.94 Å, 1 Cu at 2.02 Å, 2 Co at 2.04–2.24 Å
O ×8; neighbours 1 Te at 1.95 Å, 2 Cu at 1.96–2.06 Å, 1 Co at 2.25 Å
Volume 108.1 Å³ per formula unit, formation energy −10.79 eV per formula unit